Crystal structure (calculated, ±1.2 kcal/mol per atom)

ScRu2Sb
Space group Fm-3m (No. 225), 16 atoms in the conventional cell
Cell: a = 6.313 Å
Sc ×4 at 0.0000 0.0000 0.5000; neighbours 8 Ru at 2.73 Å, 6 Sb at 3.16 Å
Sb ×4 at 0.0000 0.5000 0.5000; neighbours 8 Ru at 2.73 Å, 6 Sc at 3.16 Å
Ru ×8 at 0.2500 0.7500 0.2500; neighbours 4 Sc at 2.73 Å, 4 Sb at 2.73 Å, 6 Ru at 3.16 Å
Volume 62.9 Å³ per formula unit, formation energy -62 kcal/mol
Same arrangement of atoms: FeIr2Al, MnRh2Ge, Ta2NbMo, HoErAg2